## Relaxed crystal structures (calculated, from a machine-learned potential, ±0.07 eV per atom)

NiCr5S8
Space group P2/m (No. 10), 14 atoms in the conventional cell
Cell: a = 5.942 Å, b = 3.415 Å, c = 11.044 Å, β = 91.14 °
Cr ×2 at 0.4817 0.5000 0.2583; neighbours 6 S at 2.36–2.44 Å
Cr ×2 at 0.9826 0.0000 0.7641; neighbours 6 S at 2.33–2.50 Å
Cr ×1 at 0.0000 0.0000 0.5000; neighbours 6 S at 2.39–2.42 Å
Ni ×1 at 0.5000 0.5000 0.0000; neighbours 6 S at 2.38–2.44 Å
S ×2 at 0.3270 0.0000 0.3781; neighbours 4 Cr at 2.36–2.40 Å
S ×2 at 0.8276 0.5000 0.8797; neighbours 3 Cr at 2.33–2.36 Å, 1 Ni at 2.38 Å
S ×2 at 0.8414 0.5000 0.3688; neighbours 5 Cr at 2.42–2.50 Å
S ×2 at 0.3434 0.0000 0.8653; neighbours 3 Cr at 2.40–2.43 Å, 2 Ni at 2.44 Å
Volume 224.1 Å³ per formula unit, formation energy -11.92 eV per formula unit

NiCr2Se4
Space group C2/m (No. 12), 14 atoms in the conventional cell
Cell: a = 12.899 Å, b = 3.594 Å, c = 6.238 Å, β = 117.72 °
Cr ×4 at 0.7595 0.5000 0.2785; neighbours 6 Se at 2.47–2.58 Å
Ni ×2 at 0.0000 0.0000 0.0000; neighbours 6 Se at 2.49–2.53 Å
Se ×4 at 0.6181 0.5000 0.4492; neighbours 3 Cr at 2.47–2.50 Å, 1 Ni at 2.49 Å
Se ×4 at 0.8681 0.5000 0.0271; neighbours 2 Ni at 2.53 Å, 3 Cr at 2.54–2.58 Å
Volume 128.0 Å³ per formula unit, formation energy -4.35 eV per formula unit

Cr3NiSn8
Space group C222 (No. 21), 24 atoms in the conventional cell
Cell: a = 5.329 Å, b = 9.293 Å, c = 9.288 Å
Cr ×2 at 0.5000 0.5000 0.5000; neighbours 2 Cr at 2.66 Å, 8 Sn at 2.81 Å
Cr ×2 at 0.5000 0.5000 0.0000; neighbours 2 Ni at 2.66 Å, 8 Sn at 2.79 Å
Cr ×2 at 0.5000 0.0000 0.5000; neighbours 2 Cr at 2.66 Å, 8 Sn at 2.81 Å
Ni ×2 at 0.0000 0.5000 0.0000; neighbours 2 Cr at 2.66 Å, 8 Sn at 2.79 Å
Sn ×4 at 0.7500 0.2500 0.4092; neighbours 4 Cr at 2.81 Å, 7 Sn at 2.99–3.40 Å
Sn ×4 at 0.2500 0.2500 0.9129; neighbours 2 Cr at 2.80 Å, 2 Ni at 2.80 Å, 9 Sn at 2.99–3.46 Å
Sn ×8 at 0.2507 0.4109 0.2485; neighbours 3 Cr at 2.79–2.81 Å, 1 Ni at 2.79 Å, 8 Sn at 2.99–3.46 Å
Volume 230.0 Å³ per formula unit, formation energy 0.01 eV per formula unit

TaCrNi
Space group Amm2 (No. 38), 24 atoms in the conventional cell
Cell: a = 7.857 Å, b = 4.792 Å, c = 8.512 Å
Ta ×4 at 0.1894 0.5000 0.1649; neighbours 5 Ni at 2.80–2.82 Å, 7 Cr at 2.82–2.88 Å, 4 Ta at 2.96 Å
Ta ×4 at 0.3129 0.0000 0.3349; neighbours 7 Ni at 2.81–2.87 Å, 5 Cr at 2.82–2.90 Å, 4 Ta at 2.94–2.97 Å
Cr ×4 at 0.2501 0.5000 0.4987; neighbours 2 Cr at 2.41 Å, 4 Ni at 2.42–2.47 Å, 6 Ta at 2.82–2.90 Å
Cr ×4 at 0.0000 0.2477 0.4167; neighbours 4 Cr at 2.37–2.42 Å, 2 Ni at 2.39–2.50 Å, 6 Ta at 2.82–2.88 Å
Ni ×2 at 0.0000 0.0000 0.1736; neighbours 6 Cr at 2.39–2.50 Å, 6 Ta at 2.82 Å
Ni ×4 at 0.5000 0.2536 0.0831; neighbours 4 Ni at 2.36–2.48 Å, 2 Cr at 2.42 Å, 6 Ta at 2.80–2.87 Å
Ni ×2 at 0.5000 0.5000 0.3298; neighbours 4 Ni at 2.41–2.48 Å, 2 Cr at 2.43 Å, 6 Ta at 2.81 Å
Volume 40.1 Å³ per formula unit, formation energy -0.42 eV per formula unit

UCrNi
Space group Imma (No. 74), 12 atoms in the conventional cell
Cell: a = 4.660 Å, b = 5.097 Å, c = 7.544 Å
U ×4 at 0.5000 0.7500 0.6435; neighbours 6 U at 2.83–4.66 Å, 6 Ni at 2.87–2.98 Å, 6 Cr at 2.92–3.19 Å
Cr ×4 at 0.7500 0.2500 0.7500; neighbours 2 Cr at 2.33 Å, 4 Ni at 2.56 Å, 6 U at 2.92–3.19 Å
Ni ×4 at 0.0000 0.0000 0.5000; neighbours 2 Ni at 2.55 Å, 4 Cr at 2.56 Å, 6 U at 2.87–2.98 Å
Volume 44.8 Å³ per formula unit, formation energy -0.05 eV per formula unit

ZrCrNi
Space group Amm2 (No. 38), 24 atoms in the conventional cell
Cell: a = 8.042 Å, b = 4.970 Å, c = 8.815 Å
Zr ×4 at 0.6913 0.5000 0.1658; neighbours 5 Ni at 2.87–2.92 Å, 7 Cr at 2.93–2.99 Å, 4 Zr at 3.06–3.08 Å
Zr ×4 at 0.8136 0.0000 0.3345; neighbours 7 Ni at 2.89–2.96 Å, 5 Cr at 2.91–3.03 Å, 4 Zr at 3.00–3.08 Å
Cr ×4 at 0.7469 0.5000 0.4961; neighbours 2 Cr at 2.44 Å, 4 Ni at 2.50–2.53 Å, 6 Zr at 2.91–3.03 Å
Cr ×4 at 0.5000 0.2485 0.4194; neighbours 4 Cr at 2.44–2.50 Å, 2 Ni at 2.49–2.57 Å, 6 Zr at 2.91–2.99 Å
Ni ×2 at 0.5000 0.0000 0.1746; neighbours 6 Cr at 2.49–2.57 Å, 6 Zr at 2.89–2.92 Å
Ni ×4 at 0.0000 0.2511 0.0816; neighbours 4 Ni at 2.47–2.54 Å, 2 Cr at 2.50 Å, 6 Zr at 2.87–2.96 Å
Ni ×2 at 0.0000 0.5000 0.3306; neighbours 2 Cr at 2.50 Å, 4 Ni at 2.52–2.54 Å, 6 Zr at 2.88–2.90 Å
Volume 44.0 Å³ per formula unit, formation energy -0.57 eV per formula unit


## Relaxed crystal structures (±0.7 kcal/mol per atom)

Cr2O3
Space group P1 (No. 1), 80 atoms in the conventional cell
Cell: a = 9.270 Å, b = 9.643 Å, c = 9.685 Å, α = 87.92 °, β = 84.86 °, γ = 88.47 °
Cr: neighbours 4 to 6 O at 1.79–2.39 Å, 0 to 2 Cr at 2.40–2.61 Å
O: neighbours 3 to 5 Cr at 1.79–2.39 Å
Volume 53.8 Å³ per formula unit, formation energy −228 kcal/mol

CrO2
Space group C2/m (No. 12), 24 atoms in the conventional cell
Cell: a = 13.738 Å, b = 2.923 Å, c = 9.700 Å, β = 134.87 °
Cr ×4 at 0.3381 0.5000 0.1817; neighbours 6 O at 1.86–1.93 Å
Cr ×4 at 0.6558 0.0000 0.4933; neighbours 6 O at 1.86–1.93 Å
O ×4 at 0.5357 0.0000 0.7001; neighbours 3 Cr at 1.86–1.91 Å
O ×4 at 0.3372 0.5000 0.3730; neighbours 3 Cr at 1.86–1.91 Å
O ×4 at 0.2081 0.0000 0.0507; neighbours 3 Cr at 1.86–1.93 Å
O ×4 at 0.6580 0.5000 0.3652; neighbours 3 Cr at 1.86–1.93 Å
Volume 34.5 Å³ per formula unit, formation energy −133 kcal/mol

CrO3
Space group C2/c (No. 15), 32 atoms in the conventional cell
Cell: a = 9.695 Å, b = 8.926 Å, c = 5.794 Å, β = 110.64 °
Cr ×8 at 0.2898 0.0896 0.2653; neighbours 4 O at 1.57–1.76 Å
O ×8 at 0.1167 0.0943 0.1623; neighbours 1 Cr at 1.57 Å
O ×8 at 0.3486 0.2563 0.3149; neighbours 1 Cr at 1.58 Å
O ×8 at 0.3550 0.0103 0.0458; neighbours 2 Cr at 1.76 Å
Volume 58.6 Å³ per formula unit, formation energy −140 kcal/mol

Cr2O3
Space group Ia-3 (No. 206), 80 atoms in the conventional cell
Cell: a = 9.239 Å
Cr ×8 at 0.0000 0.0000 0.0000; neighbours 6 O at 1.99 Å
Cr ×24 at 0.0000 0.2500 0.2904; neighbours 6 O at 1.95–2.03 Å
O ×48 at 0.5917 0.1402 0.8650; neighbours 4 Cr at 1.95–2.03 Å
Volume 49.3 Å³ per formula unit, formation energy −265 kcal/mol
Same arrangement of atoms: Cu2O3, Tm2O3, Eu2O3, Tb2N3